# Crystal structures (computed, machine-learned potential, ±5 kJ/mol per atom)

LiCuPO4
Space group P2_1/m (No. 11), 14 atoms in the conventional cell
Cell: a = 4.832 Å, b = 6.132 Å, c = 5.252 Å, β = 111.61 °
Li ×2 at 0.5000 0.0000 0.0000; neighbours 4 O at 1.99–2.06 Å
Cu ×2 at 0.8248 0.7500 0.7567; neighbours 4 O at 1.90–2.05 Å
P ×2 at 0.8888 0.2500 0.6811; neighbours 4 O at 1.53–1.55 Å
O ×2 at 0.1464 0.7500 0.6210; neighbours 1 P at 1.53 Å, 1 Cu at 1.93 Å
O ×2 at 0.2215 0.2500 0.8714; neighbours 1 P at 1.55 Å, 2 Li at 1.99 Å, 1 Cu at 2.05 Å
O ×4 at 0.7353 0.4485 0.7487; neighbours 1 P at 1.53 Å, 1 Cu at 1.90 Å, 1 Li at 2.06 Å
Volume 72.3 Å³ per formula unit, formation energy -1423 kJ/mol

---

HoCoB4
Space group Pbam (No. 55), 24 atoms in the conventional cell
Cell: a = 5.869 Å, b = 11.368 Å, c = 3.352 Å
Ho ×4 at 0.3723 0.1500 0.5000; neighbours 14 B at 2.56–2.69 Å, 4 Co at 2.96–3.06 Å, 5 Ho at 3.35–3.73 Å
Co ×4 at 0.3652 0.4107 0.5000; neighbours 10 B at 2.18–2.28 Å, 3 Co at 2.57–3.35 Å, 4 Ho at 2.96–3.06 Å
B ×4 at 0.1118 0.0464 0.0000; neighbours 3 B at 1.68–1.72 Å, 4 Co at 2.27 Å, 2 Ho at 2.56 Å
B ×4 at 0.1385 0.4675 0.0000; neighbours 3 B at 1.72–1.79 Å, 2 Co at 2.24 Å, 4 Ho at 2.65–2.67 Å
B ×4 at 0.0225 0.1909 0.0000; neighbours 3 B at 1.72–1.82 Å, 2 Co at 2.23 Å, 4 Ho at 2.62–2.69 Å
B ×4 at 0.2161 0.3154 0.0000; neighbours 3 B at 1.79–1.82 Å, 2 Co at 2.18 Å, 4 Ho at 2.65–2.68 Å
Volume 55.9 Å³ per formula unit, formation energy -372 kJ/mol

---

Rb4Hg3Ge20
Space group Pm-3n (No. 223), 54 atoms in the conventional cell
Cell: a = 10.901 Å
Rb ×6 at 0.2500 0.0000 0.5000; neighbours 20 Ge at 3.69–4.24 Å, 4 Hg at 3.85 Å, 2 Rb at 5.45 Å
Rb ×2 at 0.0000 0.0000 0.0000; neighbours 20 Ge at 3.46–3.53 Å
Hg ×6 at 0.2500 0.5000 0.0000; neighbours 4 Ge at 2.61 Å, 4 Rb at 3.85 Å
Ge ×16 at 0.1834 0.1834 0.1834; neighbours 4 Ge at 2.50–2.52 Å, 4 Rb at 3.46–4.05 Å
Ge ×24 at 0.0000 0.1148 0.3028; neighbours 3 Ge at 2.50 Å, 1 Hg at 2.61 Å, 4 Rb at 3.53–4.24 Å
Volume 647.8 Å³ per formula unit, formation energy -280 kJ/mol
Same arrangement of atoms: Ba4Ni3Ge20, Ba4Au3Si20, Ba4Cu3Ge20, Ba4Cu3Si20

---

TlNiO3
Space group R3 (No. 146), 15 atoms in the conventional cell
Cell: a = 5.133 Å, c = 7.233 Å
Tl ×3 at 0.3333 0.6667 0.6015; neighbours 9 O at 2.25–3.00 Å
Ni ×3 at 0.3333 0.6667 0.1651; neighbours 6 O at 1.93–1.98 Å
O ×9 at 0.9894 0.4199 0.0120; neighbours 2 Ni at 1.93–1.98 Å, 3 Tl at 2.25–3.00 Å
Volume 55.0 Å³ per formula unit, formation energy -327 kJ/mol
Same arrangement of atoms: TlCuO3, GdRhO3

---

AgY6Ge2S14
Space group P1 (No. 1), 23 atoms in the conventional cell
Cell: a = 5.680 Å, b = 9.711 Å, c = 9.819 Å, α = 60.79 °, β = 89.59 °, γ = 89.98 °
Y ×1 at 0.7422 0.5613 0.9703; neighbours 8 S at 2.74–3.13 Å
Y ×1 at 0.7381 0.9791 0.4642; neighbours 8 S at 2.73–3.03 Å
Y ×1 at 0.7415 0.4607 0.5585; neighbours 8 S at 2.69–3.06 Å
Y ×1 at 0.2419 0.1038 0.6953; neighbours 8 S at 2.76–3.07 Å
Y ×1 at 0.2390 0.6893 0.2014; neighbours 8 S at 2.75–3.16 Å
Y ×1 at 0.2409 0.2062 0.1070; neighbours 8 S at 2.70–3.16 Å
Ag ×1 at 0.4665 0.3330 0.3346; neighbours 6 S at 2.55–2.78 Å
Ge ×1 at 0.8193 0.0035 0.9999; neighbours 4 S at 2.17–2.22 Å
Ge ×1 at 0.3249 0.6647 0.6668; neighbours 4 S at 2.17–2.22 Å
S ×1 at 0.4378 0.9988 0.0030; neighbours 1 Ge at 2.17 Å, 3 Y at 2.89–2.91 Å
S ×1 at 0.9429 0.6693 0.6609; neighbours 1 Ge at 2.17 Å, 3 Y at 2.90 Å
S ×1 at 0.2087 0.5030 0.0627; neighbours 4 Y at 2.70–3.13 Å, 1 Ag at 2.78 Å
S ×1 at 0.2273 0.0785 0.4271; neighbours 1 Ag at 2.56 Å, 4 Y at 2.76–3.03 Å
S ×1 at 0.2245 0.4253 0.4949; neighbours 1 Ag at 2.55 Å, 4 Y at 2.76–3.06 Å
S ×1 at 0.7212 0.1638 0.6049; neighbours 4 Y at 2.69–3.07 Å, 1 Ag at 2.76 Å
S ×1 at 0.7044 0.5868 0.2353; neighbours 1 Ag at 2.55 Å, 4 Y at 2.74–3.16 Å
S ×1 at 0.7055 0.2386 0.1751; neighbours 1 Ag at 2.55 Å, 4 Y at 2.73–3.16 Å
S ×1 at 0.4852 0.4295 0.8123; neighbours 1 Ge at 2.22 Å, 3 Y at 2.76–2.97 Å
S ×1 at 0.4850 0.8167 0.7510; neighbours 1 Ge at 2.21 Å, 3 Y at 2.78–2.92 Å
S ×1 at 0.4849 0.7510 0.4325; neighbours 1 Ge at 2.22 Å, 3 Y at 2.78–2.97 Å
S ×1 at 0.9821 0.2391 0.8551; neighbours 1 Ge at 2.22 Å, 3 Y at 2.77–2.99 Å
S ×1 at 0.9822 0.8491 0.9190; neighbours 1 Ge at 2.21 Å, 3 Y at 2.79–2.92 Å
S ×1 at 0.9771 0.9157 0.2345; neighbours 1 Ge at 2.22 Å, 3 Y at 2.80–2.94 Å
Volume 472.7 Å³ per formula unit, formation energy -3774 kJ/mol

---

Te3O2F12
Space group P1 (No. 1), 68 atoms in the conventional cell
Cell: a = 9.832 Å, b = 10.851 Å, c = 12.240 Å, α = 107.05 °, β = 105.12 °, γ = 104.81 °
Te: neighbours 2 to 4 F at 1.84–2.26 Å, 1 to 2 O at 1.88–1.95 Å
O: neighbours 2 Te at 1.88–1.95 Å
F: neighbours 0 to 2 Te at 1.84–2.26 Å
Volume 281.1 Å³ per formula unit, formation energy -2358 kJ/mol

---

Na6Zn6Sn2SiS11O48
Space group P1 (No. 1), 222 atoms in the conventional cell
Cell: a = 8.571 Å, b = 14.853 Å, c = 21.960 Å, α = 90.22 °, β = 90.33 °, γ = 90.11 °
Na: neighbours 6 to 9 O at 2.21–3.04 Å
Zn: neighbours 5 to 6 O at 1.87–2.33 Å
Si: neighbours 4 O at 1.58–1.67 Å
Sn: neighbours 6 O at 1.91–2.09 Å
S: neighbours 4 O at 1.43–1.52 Å
O: neighbours 0 to 1 S at 1.43–1.52 Å, 0 to 1 Zn at 1.87–2.33 Å, 0 to 3 Na at 2.21–3.04 Å, 0 to 1 Si at 1.58–1.67 Å, 0 to 1 Sn at 1.91–2.09 Å
Volume 931.8 Å³ per formula unit, formation energy -13130 kJ/mol

---

Nb19Fe20
Space group P-3m1 (No. 164), 39 atoms in the conventional cell
Cell: a = 4.906 Å, c = 26.847 Å
Nb ×2 at 0.3333 0.6667 0.2170; neighbours 8 Nb at 2.59–3.11 Å, 6 Fe at 2.72 Å
Nb ×2 at 0.0000 0.0000 0.5477; neighbours 8 Nb at 2.56–3.11 Å, 6 Fe at 2.72 Å
Nb ×2 at 0.6667 0.3333 0.8796; neighbours 8 Nb at 2.59–3.13 Å, 6 Fe at 2.69 Å
Nb ×2 at 0.6667 0.3333 0.1695; neighbours 6 Fe at 2.80–2.83 Å, 9 Nb at 2.83–3.13 Å
Nb ×2 at 0.3333 0.6667 0.4999; neighbours 6 Fe at 2.82 Å, 9 Nb at 2.83–3.11 Å
Nb ×2 at 0.0000 0.0000 0.8304; neighbours 6 Fe at 2.82 Å, 9 Nb at 2.83–3.13 Å
Nb ×2 at 0.3333 0.6667 0.3190; neighbours 4 Nb at 2.74–2.95 Å, 12 Fe at 2.79–2.91 Å
Nb ×2 at 0.0000 0.0000 0.6498; neighbours 4 Nb at 2.74–2.95 Å, 12 Fe at 2.79–2.91 Å
Nb ×2 at 0.6667 0.3333 0.9842; neighbours 7 Nb at 2.81–2.96 Å, 9 Fe at 2.90–2.98 Å
Nb ×1 at 0.0000 0.0000 0.0000; neighbours 6 Fe at 2.56 Å, 6 Nb at 2.86 Å
Fe ×6 at 0.3400 0.1700 0.0789; neighbours 4 Fe at 2.40–2.50 Å, 8 Nb at 2.56–2.98 Å
Fe ×6 at 0.0010 0.5005 0.4088; neighbours 5 Fe at 2.45 Å, 7 Nb at 2.72–2.91 Å
Fe ×6 at 0.6676 0.8338 0.7395; neighbours 5 Fe at 2.45 Å, 7 Nb at 2.72–2.91 Å
Fe ×2 at 0.6667 0.3333 0.3346; neighbours 6 Fe at 2.45 Å, 6 Nb at 2.86 Å
Volume 559.7 Å³ per formula unit, formation energy -399 kJ/mol


# Polymorphs of Cu3P (±7 meV/atom)

1) P6_3cm, 49.8 Å³ per formula unit, relative energy 0 meV/atom; a = 6.944 Å, c = 7.149 Å
   Cu (0.000, 0.618, 0.926): 4 P at 2.35–2.79 Å, 9 Cu at 2.60–2.88 Å
   Cu (0.667, 0.333, 0.692): 3 P at 2.36 Å, 9 Cu at 2.67–2.88 Å
   Cu (0.000, 0.000, 0.826): 3 P at 2.36 Å, 9 Cu at 2.60–2.75 Å
   Cu (0.000, 0.274, 0.078): 3 P at 2.37–2.46 Å, 10 Cu at 2.60–3.29 Å
   P (0.000, 0.331, 0.751): 10 Cu at 2.35–2.79 Å

2) P-3c1, 49.4 Å³ per formula unit, relative energy 50 meV/atom; a = 6.939 Å, c = 7.112 Å
   Cu (0.682, 0.066, 0.579): 4 P at 2.36–2.94 Å, 8 Cu at 2.49–2.71 Å
   Cu (0.333, 0.667, 0.175): 3 P at 2.42 Å, 9 Cu at 2.59–2.70 Å
   Cu (0.000, 0.000, 0.000): 6 Cu at 2.53 Å, 6 P at 2.85 Å
   P (0.321, 0.321, 0.250): 12 Cu at 2.36–2.94 Å

3) P6_3/mmc, 50.4 Å³ per formula unit, relative energy 32 meV/atom; a = 4.033 Å, c = 7.155 Å
   Cu (0.333, 0.667, 0.575): 4 P at 2.33–2.64 Å, 10 Cu at 2.50–3.29 Å
   Cu (0.000, 0.000, 0.750): 3 P at 2.33 Å, 12 Cu at 2.64–3.29 Å
   P (0.667, 0.333, 0.750): 11 Cu at 2.33–2.64 Å

4) P-3c1, 49.8 Å³ per formula unit, relative energy 0 meV/atom; a = 6.949 Å, c = 7.152 Å
   Cu (0.373, 0.064, 0.076): 4 P at 2.36–2.97 Å, 8 Cu at 2.58–2.73 Å
   Cu (0.333, 0.667, 0.177): 3 P at 2.36 Å, 9 Cu at 2.64–2.73 Å
   Cu (0.000, 0.000, 0.250): 3 P at 2.34 Å, 6 Cu at 2.71 Å
   P (0.663, 0.000, 0.250): 11 Cu at 2.34–2.97 Å


# Polymorphs of LiCu5P2O8 (±10 kJ/mol)

a) P1, 172.4 Å³ per formula unit, energy above the lowest 0.0 kJ/mol; a = 5.368 Å, b = 6.280 Å, c = 10.235 Å, α = 88.9 °, β = 88.2 °, γ = 88.4 °
   Li: 4 O at 1.93–2.01 Å
   Cu: 4 O at 1.97–2.32 Å
   P: 4 O at 1.53–1.56 Å
   O: 1 P at 1.53–1.56 Å, 1 to 3 Cu at 1.97–2.32 Å, 0 to 2 Li at 1.93–2.01 Å

b) P1, 174.3 Å³ per formula unit, energy above the lowest 1.9 kJ/mol; a = 5.506 Å, b = 6.202 Å, c = 10.217 Å, α = 89.2 °, β = 88.6 °, γ = 88.3 °
   Li: 4 O at 1.92–2.04 Å
   Cu: 3 to 4 O at 1.92–2.41 Å
   P: 4 O at 1.52–1.56 Å
   O: 1 P at 1.52–1.56 Å, 0 to 1 Li at 1.92–2.04 Å, 1 to 3 Cu at 1.92–2.41 Å

c) P1, 174.3 Å³ per formula unit, energy above the lowest 4.5 kJ/mol; a = 5.452 Å, b = 6.229 Å, c = 10.267 Å, α = 89.0 °, β = 88.5 °, γ = 89.3 °
   Li: 4 O at 1.92–2.08 Å
   Cu: 3 to 4 O at 1.93–2.40 Å
   P: 4 O at 1.53–1.56 Å
   O: 1 P at 1.53–1.56 Å, 0 to 2 Li at 1.92–2.08 Å, 1 to 3 Cu at 1.93–2.40 Å

d) Pm, 174.6 Å³ per formula unit, energy above the lowest 3.1 kJ/mol; a = 5.105 Å, b = 6.151 Å, c = 5.567 Å, β = 92.9 °
   Li: 4 O at 1.95–2.02 Å
   Cu: 4 O at 1.92–2.36 Å
   P: 4 O at 1.53–1.55 Å
   O: 1 P at 1.53–1.55 Å, 0 to 1 Li at 1.95–2.02 Å, 2 to 3 Cu at 1.92–2.36 Å

e) P1, 172.9 Å³ per formula unit, energy above the lowest 0.0 kJ/mol; a = 5.367 Å, b = 6.272 Å, c = 10.277 Å, α = 91.8 °, β = 90.1 °, γ = 90.6 °
   Li: 4 O at 1.93–1.99 Å
   Cu: 4 O at 1.95–2.41 Å
   P: 4 O at 1.53–1.56 Å
   O: 1 P at 1.53–1.56 Å, 2 to 3 Cu at 1.95–2.41 Å, 0 to 1 Li at 1.93–1.99 Å

f) Pm, 174.2 Å³ per formula unit, energy above the lowest 4.2 kJ/mol; a = 5.533 Å, b = 6.174 Å, c = 10.211 Å, β = 93.1 °
   Li: 4 O at 1.94–2.02 Å
   Cu: 4 O at 1.91–2.45 Å
   P: 4 O at 1.52–1.55 Å
   O: 1 P at 1.52–1.55 Å, 2 to 3 Cu at 1.91–2.45 Å, 0 to 1 Li at 1.94–2.02 Å

g) P1, 172.3 Å³ per formula unit, energy above the lowest 0.3 kJ/mol; a = 5.137 Å, b = 5.352 Å, c = 6.275 Å, α = 88.3 °, β = 88.0 °, γ = 88.7 °
   Li: 4 O at 1.93–1.99 Å
   Cu: 4 O at 1.98–2.34 Å
   P: 4 O at 1.53–1.56 Å
   O: 1 P at 1.53–1.56 Å, 0 to 1 Li at 1.93–1.99 Å, 2 to 3 Cu at 1.98–2.34 Å

h) P1, 173.1 Å³ per formula unit, energy above the lowest 1.4 kJ/mol; a = 5.406 Å, b = 6.247 Å, c = 10.258 Å, α = 89.4 °, β = 87.9 °, γ = 89.9 °
   Li: 4 O at 1.94–2.09 Å
   Cu: 4 O at 1.95–2.34 Å
   P: 4 O at 1.53–1.56 Å
   O: 1 P at 1.53–1.56 Å, 1 to 3 Cu at 1.95–2.34 Å, 0 to 2 Li at 1.94–2.09 Å


# Crystal structure (±0.03 eV per atom)

### LiCuPO4
Space group Pna2_1 (No. 33), 84 atoms in the conventional cell
Cell: a = 18.369 Å, b = 8.470 Å, c = 5.491 Å
Li ×4 at 0.4852 0.2656 0.6294; neighbours 5 O at 1.94–2.28 Å
Li ×4 at 0.6820 0.7664 0.3037; neighbours 5 O at 1.95–2.35 Å
Li ×4 at 0.6552 0.2356 0.7599; neighbours 5 O at 1.97–2.28 Å
Cu ×4 at 0.5650 0.9692 0.7347; neighbours 4 O at 1.92–2.01 Å
Cu ×4 at 0.6021 0.4665 0.1788; neighbours 5 O at 1.91–2.40 Å
Cu ×4 at 0.7303 0.5366 0.7615; neighbours 5 O at 1.90–2.37 Å
P ×4 at 0.5682 0.6053 0.6411; neighbours 4 O at 1.52–1.55 Å
P ×4 at 0.5993 0.1064 0.2802; neighbours 4 O at 1.53–1.56 Å
P ×4 at 0.7355 0.8948 0.7945; neighbours 4 O at 1.52–1.55 Å
O ×4 at 0.4997 0.5056 0.6195; neighbours 1 P at 1.52 Å, 1 Cu at 1.91 Å, 1 Li at 2.05 Å
O ×4 at 0.5386 0.9964 0.1830; neighbours 1 P at 1.55 Å, 1 Cu at 1.95 Å, 1 Li at 2.28 Å
O ×4 at 0.5774 0.1668 0.5379; neighbours 1 P at 1.56 Å, 2 Li at 1.96 Å, 1 Cu at 2.01 Å
O ×4 at 0.6094 0.2443 0.1040; neighbours 1 P at 1.53 Å, 1 Cu at 1.93 Å, 1 Li at 2.07 Å
O ×4 at 0.5583 0.7478 0.8083; neighbours 1 P at 1.53 Å, 1 Cu at 1.92 Å, 1 Li at 1.94 Å
O ×4 at 0.5909 0.6610 0.3824; neighbours 1 P at 1.55 Å, 2 Li at 1.95–2.07 Å, 1 Cu at 2.00 Å
O ×4 at 0.6276 0.4977 0.7521; neighbours 1 P at 1.55 Å, 2 Cu at 1.92–2.40 Å, 1 Li at 2.28 Å
O ×4 at 0.6680 0.0075 0.3108; neighbours 1 P at 1.53 Å, 1 Cu at 1.90 Å, 1 Li at 2.06 Å
O ×4 at 0.6664 0.9934 0.8135; neighbours 1 P at 1.52 Å, 1 Cu at 1.92 Å, 1 Li at 2.08 Å
O ×4 at 0.7061 0.5057 0.1818; neighbours 1 P at 1.55 Å, 2 Cu at 1.94–2.37 Å, 1 Li at 2.35 Å
O ×4 at 0.7403 0.3368 0.5496; neighbours 1 P at 1.55 Å, 1 Cu at 2.06 Å, 2 Li at 2.08–2.12 Å
O ×4 at 0.7739 0.2516 0.1272; neighbours 1 P at 1.53 Å, 1 Li at 1.96 Å, 1 Cu at 1.97 Å
Volume 71.2 Å³ per formula unit, formation energy -14.92 eV per formula unit


# Polymorphs of LiCu4P3O12 (±3 kcal/mol)

A) P2_1/c, 234.8 Å³ per formula unit, relative energy 14.9 kcal/mol
   Li: 3 O at 1.93–1.96 Å
   Cu: 4 to 5 O at 1.90–2.43 Å
   P: 4 O at 1.49–1.58 Å
   O: 1 P at 1.49–1.58 Å, 1 to 2 Cu at 1.90–2.43 Å, 0 to 1 Li at 1.93–1.96 Å
B) P1, 210.8 Å³ per formula unit, relative energy 14.8 kcal/mol
   Li: 4 to 5 O at 1.93–2.46 Å
   Cu: 4 to 6 O at 1.84–2.47 Å
   P: 4 O at 1.50–1.60 Å
   O: 1 P at 1.50–1.60 Å, 1 to 3 Cu at 1.84–2.47 Å, 0 to 1 Li at 1.93–2.46 Å
C) Pnma, 210.7 Å³ per formula unit, relative energy 0.0 kcal/mol
   Li: 5 O at 1.91–2.15 Å
   Cu: 4 to 6 O at 1.87–2.46 Å
   P: 4 O at 1.50–1.57 Å
   O: 1 P at 1.50–1.57 Å, 1 to 2 Cu at 1.87–2.46 Å, 0 to 2 Li at 1.91–2.15 Å
D) Cc, 203.6 Å³ per formula unit, relative energy 15.1 kcal/mol
   Li: 4 O at 2.00–2.23 Å
   Cu: 4 to 6 O at 1.87–2.41 Å
   P: 4 O at 1.52–1.56 Å
   O: 1 P at 1.52–1.56 Å, 1 to 2 Cu at 1.87–2.41 Å, 0 to 2 Li at 2.00–2.23 Å
E) C2/c, 217.9 Å³ per formula unit, relative energy 8.0 kcal/mol
   Li: 4 O at 2.19–2.33 Å
   Cu: 4 to 5 O at 1.90–2.31 Å
   P: 4 O at 1.51–1.58 Å
   O: 1 P at 1.51–1.58 Å, 1 to 2 Cu at 1.90–2.31 Å, 0 to 1 Li at 2.19–2.33 Å
F) P2_1, 210.7 Å³ per formula unit, relative energy 0.0 kcal/mol
   Li: 5 O at 1.91–2.15 Å
   Cu: 4 to 6 O at 1.87–2.47 Å
   P: 4 O at 1.50–1.58 Å
   O: 1 P at 1.50–1.58 Å, 1 to 2 Cu at 1.87–2.47 Å, 0 to 2 Li at 1.91–2.15 Å